Relaxed crystal structures (computed, from a machine-learned potential, ±1.2 kcal/mol per atom)

### Sm2Ti2S2O5
Space group I4/mmm (No. 139), 22 atoms in the conventional cell
Cell: a = 3.803 Å, c = 22.850 Å
Sm ×4; neighbours 4 O at 2.46 Å, 5 S at 2.82–2.96 Å
Ti ×4; neighbours 5 O at 1.79–1.95 Å, 1 S at 2.87 Å
S ×4; neighbours 5 Sm at 2.82–2.96 Å, 1 Ti at 2.87 Å
O ×8; neighbours 2 Ti at 1.95 Å, 2 Sm at 2.46 Å
O ×2; neighbours 2 Ti at 1.79 Å
Volume 165.2 Å³ per formula unit, formation energy -802 kcal/mol
Same arrangement of atoms: Tb2Ti2S2O5

### Dy4FeSn8
Space group Pmm2 (No. 25), 13 atoms in the conventional cell
Cell: a = 4.354 Å, b = 4.403 Å, c = 16.379 Å
Dy ×1; neighbours 10 Sn at 3.15–3.43 Å, 1 Fe at 3.48 Å, 6 Dy at 3.84–4.40 Å
Dy ×1; neighbours 10 Sn at 3.13–3.29 Å, 6 Dy at 4.11–4.40 Å
Dy ×1; neighbours 10 Sn at 3.27–3.72 Å, 4 Fe at 3.41 Å, 6 Dy at 4.11–4.40 Å
Dy ×1; neighbours 10 Sn at 3.14–3.40 Å, 6 Dy at 3.84–4.40 Å
Fe ×1; neighbours 5 Sn at 2.46–2.50 Å, 5 Dy at 3.41–3.48 Å
Sn ×1; neighbours 1 Fe at 2.46 Å, 2 Sn at 2.92 Å, 6 Dy at 3.27–3.29 Å
Sn ×1; neighbours 2 Sn at 3.00 Å, 6 Dy at 3.14–3.43 Å
Sn ×1; neighbours 2 Sn at 3.00 Å, 6 Dy at 3.15–3.40 Å
Sn ×1; neighbours 2 Sn at 2.92 Å, 6 Dy at 3.13–3.72 Å
Sn ×1; neighbours 2 Fe at 2.50 Å, 4 Sn at 3.10 Å, 4 Dy at 3.17–3.40 Å
Sn ×1; neighbours 4 Sn at 3.10 Å, 4 Dy at 3.25–3.27 Å
Sn ×1; neighbours 2 Fe at 2.49 Å, 4 Sn at 3.10 Å, 4 Dy at 3.15–3.42 Å
Sn ×1; neighbours 4 Sn at 3.10 Å, 4 Dy at 3.24–3.28 Å
Volume 314.0 Å³ per formula unit, formation energy -184 kcal/mol

### Ce3Ho
Space group I4/mmm (No. 139), 8 atoms in the conventional cell
Cell: a = 5.024 Å, c = 10.105 Å
Ce ×4; neighbours 14 Ce at 3.55–5.05 Å, 4 Ho at 3.56 Å
Ce ×2; neighbours 4 Ho at 3.55 Å, 12 Ce at 3.56–5.02 Å
Ho ×2; neighbours 12 Ce at 3.55 Å
Volume 127.5 Å³ per formula unit, formation energy 3 kcal/mol
Same arrangement of atoms: Sm3Hf, Pm3Zr, Pu3Zr, TbCe3